Bond lengths by coordination number (computed, from a machine-learned potential)

Dy(III)–F: neighbours 8; average length, median 2.28 Å; average length, middle 80% 2.27–2.32 Å; crystals 6; example DyHfF7.